Crystal structures (calculated, ±1.2 kcal/mol per atom)

DyRh2Zn
Space group Fm-3m (No. 225), 16 atoms in the conventional cell
Cell: a = 6.378 Å
Dy ×4 at 0.5000 0.5000 0.5000; neighbours 8 Rh at 2.76 Å, 6 Zn at 3.19 Å, 12 Dy at 4.51 Å
Zn ×4 at 0.0000 0.0000 0.0000; neighbours 8 Rh at 2.76 Å, 6 Dy at 3.19 Å
Rh ×8 at 0.7500 0.2500 0.7500; neighbours 4 Zn at 2.76 Å, 4 Dy at 2.76 Å, 6 Rh at 3.19 Å
Volume 64.9 Å³ per formula unit, formation energy -62 kcal/mol

Dy2RhZn
Space group Fm-3m (No. 225), 16 atoms in the conventional cell
Cell: a = 6.913 Å
Dy ×8 at 0.7500 0.7500 0.2500; neighbours 4 Rh at 2.99 Å, 4 Zn at 2.99 Å, 6 Dy at 3.46 Å
Zn ×4 at 0.5000 0.0000 0.0000; neighbours 8 Dy at 2.99 Å
Rh ×4 at 0.0000 0.0000 0.0000; neighbours 8 Dy at 2.99 Å
Volume 82.6 Å³ per formula unit, formation energy -54 kcal/mol

Dy3Ru2
Space group P6_3/m (No. 176), 10 atoms in the conventional cell
Cell: a = 7.536 Å, c = 4.665 Å
Dy ×6 at 0.9208 0.6154 0.7500; neighbours 5 Ru at 2.90–3.09 Å, 12 Dy at 3.46–4.66 Å
Ru ×2 at 0.3333 0.6667 0.7500; neighbours 9 Dy at 2.93–3.09 Å
Ru ×2 at 0.0000 0.0000 0.0000; neighbours 2 Ru at 2.33 Å, 6 Dy at 2.90 Å
Volume 114.7 Å³ per formula unit, formation energy -25 kcal/mol

Dy3Ru
Space group Pnma (No. 62), 16 atoms in the conventional cell
Cell: a = 7.210 Å, b = 9.149 Å, c = 6.204 Å
Dy ×8 at 0.1767 0.0634 0.3358; neighbours 3 Ru at 2.82–3.18 Å, 11 Dy at 3.41–3.85 Å
Dy ×4 at 0.0395 0.2500 0.8679; neighbours 3 Ru at 2.71–3.81 Å, 12 Dy at 3.50–3.89 Å
Ru ×4 at 0.3830 0.2500 0.0454; neighbours 9 Dy at 2.71–3.81 Å
Volume 102.3 Å³ per formula unit, formation energy -26 kcal/mol

DyRuSi
Space group Pnma (No. 62), 12 atoms in the conventional cell
Cell: a = 6.966 Å, b = 4.293 Å, c = 7.037 Å
Dy ×4 at 0.9864 0.7500 0.3143; neighbours 6 Ru at 2.92–3.41 Å, 6 Si at 2.98–3.22 Å, 6 Dy at 3.39–4.29 Å
Si ×4 at 0.3043 0.7500 0.6066; neighbours 4 Ru at 2.44–2.53 Å, 6 Dy at 2.98–3.22 Å
Ru ×4 at 0.8472 0.2500 0.0664; neighbours 4 Si at 2.44–2.53 Å, 6 Dy at 2.92–3.41 Å, 2 Ru at 3.16 Å
Volume 52.6 Å³ per formula unit, formation energy -57 kcal/mol

Dy2RuZn
Space group Fm-3m (No. 225), 16 atoms in the conventional cell
Cell: a = 6.886 Å
Dy ×8 at 0.2500 0.2500 0.2500; neighbours 4 Ru at 2.98 Å, 4 Zn at 2.98 Å, 6 Dy at 3.44 Å
Zn ×4 at 0.0000 0.0000 0.5000; neighbours 8 Dy at 2.98 Å
Ru ×4 at 0.5000 0.0000 0.5000; neighbours 8 Dy at 2.98 Å
Volume 81.6 Å³ per formula unit, formation energy -33 kcal/mol